# Relaxed crystal structures (computed, from a machine-learned potential, ±0.03 eV per atom)

### Li2Co3NbO8
Space group P4_332 (No. 212), 56 atoms in the conventional cell
Cell: a = 8.098 Å
Li ×8 at 0.9920 0.9920 0.9920; neighbours 4 O at 1.87–1.93 Å
Nb ×4 at 0.1250 0.8750 0.3750; neighbours 6 O at 1.99 Å
Co ×12 at 0.1232 0.1268 0.6250; neighbours 6 O at 1.89–1.95 Å
O ×24 at 0.1134 0.1198 0.3873; neighbours 2 Co at 1.93–1.95 Å, 1 Li at 1.93 Å, 1 Nb at 1.99 Å
O ×8 at 0.1089 0.6089 0.8911; neighbours 1 Li at 1.87 Å, 3 Co at 1.89 Å
Volume 132.8 Å³ per formula unit, formation energy −26.99 eV per formula unit

---

### Cr3Fe2O12
Space group P-1 (No. 2), 34 atoms in the conventional cell
Cell: a = 6.580 Å, b = 8.206 Å, c = 9.722 Å, α = 108.13 °, β = 104.66 °, γ = 102.51 °
Cr ×2 at 0.8777 0.8875 0.6576; neighbours 4 O at 1.57–1.72 Å
Cr ×2 at 0.2193 0.6561 0.2560; neighbours 4 O at 1.64–1.66 Å
Cr ×2 at 0.5962 0.2576 0.1268; neighbours 4 O at 1.58–1.69 Å
Fe ×2 at 0.3761 0.9559 0.6093; neighbours 6 O at 1.85–2.09 Å
Fe ×2 at 0.0560 0.2075 0.0132; neighbours 6 O at 1.93–2.09 Å
O ×2 at 0.0843 0.0571 0.1508; neighbours 1 Cr at 1.71 Å, 2 Fe at 2.08 Å
O ×2 at 0.5742 0.1420 0.2420; neighbours 1 Cr at 1.69 Å, 1 Fe at 1.85 Å
O ×2 at 0.1983 0.4402 0.1881; neighbours 1 Cr at 1.65 Å, 1 Fe at 1.95 Å
O ×2 at 0.9872 0.3055 0.8543; neighbours 1 Cr at 1.66 Å, 1 Fe at 1.95 Å
O ×2 at 0.2325 0.8005 0.9645; neighbours 1 Cr at 1.66 Å, 1 Fe at 1.95 Å
O ×2 at 0.8970 0.0021 0.3600; neighbours 1 Cr at 1.64 Å, 1 Fe at 1.98 Å
O ×2 at 0.5454 0.2210 0.7410; neighbours 1 Cr at 1.64 Å, 1 Fe at 2.03 Å
O ×2 at 0.3431 0.2041 0.9993; neighbours 1 Cr at 1.67 Å, 1 Fe at 1.93 Å
O ×2 at 0.3404 0.0553 0.4335; neighbours 1 Cr at 1.72 Å, 2 Fe at 2.03–2.09 Å
O ×2 at 0.2156 0.7175 0.4339; neighbours 1 Cr at 1.65 Å, 1 Fe at 1.99 Å
O ×2 at 0.6887 0.4673 0.2296; neighbours 1 Cr at 1.58 Å
O ×2 at 0.1658 0.3213 0.4194; neighbours 1 Cr at 1.57 Å
Volume 228.5 Å³ per formula unit, formation energy −27.00 eV per formula unit

---

### MgZr3P2S4O24
Space group P1 (No. 1), 102 atoms in the conventional cell
Cell: a = 8.769 Å, b = 8.776 Å, c = 22.478 Å, α = 89.77 °, β = 89.97 °, γ = 60.11 °
Mg: neighbours 6 O at 1.96–2.10 Å
Zr: neighbours 6 O at 1.95–2.18 Å
P: neighbours 4 O at 1.47–1.55 Å
S: neighbours 4 O at 1.42–1.51 Å
O: neighbours 0 to 1 S at 1.42–1.51 Å, 0 to 1 Mg at 1.96–2.10 Å, 0 to 1 Zr at 1.95–2.18 Å, 0 to 1 P at 1.47–1.55 Å
Volume 499.9 Å³ per formula unit, formation energy −84.51 eV per formula unit

---

### Mg14GaHfO16
Space group P4mm (No. 99), 32 atoms in the conventional cell
Cell: a = 8.532 Å, c = 4.312 Å
Hf ×1 at 0.5000 0.5000 0.0059; neighbours 6 O at 2.14–2.16 Å
Mg ×2 at 0.0000 0.5000 0.0047; neighbours 6 O at 1.95–2.17 Å
Mg ×4 at 0.0000 0.2460 0.4989; neighbours 6 O at 2.11–2.22 Å
Mg ×4 at 0.5000 0.2396 0.5057; neighbours 6 O at 2.04–2.22 Å
Mg ×4 at 0.2420 0.2420 0.0047; neighbours 6 O at 2.08–2.20 Å
Ga ×1 at 0.0000 0.0000 0.9531; neighbours 5 O at 1.83–2.33 Å
O ×4 at 0.2715 0.0000 0.0112; neighbours 5 Mg at 1.95–2.22 Å, 1 Ga at 2.33 Å
O ×4 at 0.2494 0.5000 0.0057; neighbours 5 Mg at 2.13–2.20 Å, 1 Hf at 2.14 Å
O ×4 at 0.2513 0.2513 0.5062; neighbours 6 Mg at 2.12–2.17 Å
O ×1 at 0.0000 0.0000 0.3776; neighbours 1 Ga at 1.83 Å, 4 Mg at 2.16 Å
O ×2 at 0.0000 0.5000 0.5082; neighbours 6 Mg at 2.04–2.17 Å
O ×1 at 0.5000 0.5000 0.5058; neighbours 2 Hf at 2.16 Å, 4 Mg at 2.22 Å
Volume 313.9 Å³ per formula unit, formation energy −91.17 eV per formula unit

# Relaxed crystal structures (±1.2 kcal/mol per atom)

MgV4O5F7
Space group P1 (No. 1), 17 atoms in the conventional cell
Cell: a = 5.028 Å, b = 5.296 Å, c = 8.808 Å, α = 72.83 °, β = 75.44 °, γ = 64.02 °
Mg ×1 at 0.2960 0.5000 0.9036; neighbours 4 F at 1.95–2.10 Å, 2 O at 1.96–2.04 Å
V ×1 at 0.7586 0.8005 0.7371; neighbours 3 O at 1.63–2.04 Å, 3 F at 1.95–2.23 Å
V ×1 at 0.5333 0.5046 0.4915; neighbours 3 O at 1.63–1.99 Å, 3 F at 1.94–2.10 Å
V ×1 at 0.2090 0.2492 0.2514; neighbours 2 O at 1.66–1.86 Å, 4 F at 1.95–2.06 Å
V ×1 at 0.9750 0.0144 0.0145; neighbours 4 F at 1.89–2.13 Å, 2 O at 1.89–1.91 Å
O ×1 at 0.7284 0.1110 0.6189; neighbours 2 V at 1.63–1.99 Å
O ×1 at 0.8687 0.7994 0.9178; neighbours 2 V at 1.81–1.91 Å, 1 Mg at 2.04 Å
O ×1 at 0.8488 0.4043 0.3186; neighbours 2 V at 1.66–1.91 Å
O ×1 at 0.2009 0.1868 0.0563; neighbours 2 V at 1.86–1.89 Å, 1 Mg at 1.96 Å
O ×1 at 0.6704 0.6504 0.5745; neighbours 2 V at 1.63–2.04 Å
F ×1 at 0.3272 0.3159 0.4304; neighbours 2 V at 1.97–1.99 Å
F ×1 at 0.3377 0.8982 0.8265; neighbours 2 V at 1.95–2.13 Å, 1 Mg at 2.10 Å
F ×1 at 0.7272 0.3841 0.8731; neighbours 1 Mg at 1.95 Å, 2 V at 2.03–2.23 Å
F ×1 at 0.1919 0.5470 0.6880; neighbours 2 V at 2.01–2.10 Å, 1 Mg at 2.01 Å
F ×1 at 0.2729 0.8557 0.3674; neighbours 2 V at 1.94 Å
F ×1 at 0.2495 0.6089 0.1184; neighbours 2 V at 1.99–2.06 Å, 1 Mg at 2.07 Å
F ×1 at 0.6671 0.0787 0.1905; neighbours 2 V at 1.89–2.06 Å
Volume 199.4 Å³ per formula unit, formation energy -1126 kcal/mol

---

SrMg14La
Space group P-4m2 (No. 115), 16 atoms in the conventional cell
Cell: a = 7.177 Å, c = 7.856 Å
Sr ×1 at 0.0000 0.0000 0.5000; neighbours 14 Mg at 3.37–3.93 Å
La ×1 at 0.5000 0.5000 0.5000; neighbours 14 Mg at 3.33–3.93 Å
Mg ×1 at 0.5000 0.5000 0.0000; neighbours 8 Mg at 3.08 Å, 2 La at 3.93 Å
Mg ×1 at 0.0000 0.0000 0.0000; neighbours 8 Mg at 3.12 Å, 2 Sr at 3.93 Å
Mg ×2 at 0.5000 0.0000 0.5239; neighbours 9 Mg at 3.23–3.45 Å, 2 La at 3.59 Å, 2 Sr at 3.59 Å
Mg ×2 at 0.5000 0.0000 0.9345; neighbours 9 Mg at 3.08–3.23 Å
Mg ×8 at 0.2253 0.2799 0.7768; neighbours 8 Mg at 3.08–3.45 Å, 1 La at 3.33 Å, 1 Sr at 3.37 Å
Volume 404.6 Å³ per formula unit, formation energy -10 kcal/mol